## Relaxed crystal structure (calculated, from a machine-learned potential, ±3 kJ/mol per atom)

### Ti2S3
Space group C2/m (No. 12), 20 atoms in the conventional cell
Cell: a = 5.914 Å, b = 10.249 Å, c = 5.988 Å, β = 109.12 °
Ti ×4 at 0.5000 0.1738 0.0000
Ti ×2 at 0.5000 0.5000 0.0000
Ti ×2 at 0.0000 0.5000 0.5000
S ×8 at 0.2499 0.1685 0.2591
S ×4 at 0.7509 0.0000 0.2479
Volume 85.7 Å³ per formula unit, formation energy -762 kJ/mol